## Numbers of N neighbours of Rh, 41 sites with N alone (computed, from a machine-learned potential)

neighbours  share
1           2%
2           5%
3           15%
4           24%
6           54%

---

## Numbers of S neighbours of Rh, 40 sites with S alone

neighbours  share
2           15%
4           15%
5           2%
6           68%